## Crystal structure (calculated, ±0.05 eV per atom)

### TiTa2W
Space group P4/mmm (No. 123), 4 atoms in the conventional cell
Cell: a = 4.593 Å, c = 3.226 Å
Ta ×2 at 0.0000 0.5000 0.0000
Ti ×1 at 0.5000 0.5000 0.5000
W ×1 at 0.0000 0.0000 0.5000
Volume 68.1 Å³ per formula unit, formation energy 0.07 eV per formula unit